Crystal structures (calculated, ±0.05 eV/atom)

### IrSb3
Space group Im-3 (No. 204), 32 atoms in the conventional cell
Cell: a = 9.237 Å
Sb ×24; neighbours 2 Ir at 2.61 Å, 2 Sb at 2.83–2.95 Å
Ir ×8; neighbours 6 Sb at 2.61 Å
Volume 98.5 Å³ per formula unit, formation energy -0.395 eV/atom
Same arrangement of atoms: NiSb3, CoP3, RhSb3, CoAs3

---

### IrSbSe
Space group P2_13 (No. 198), 12 atoms in the conventional cell
Cell: a = 6.169 Å
Sb ×4; neighbours 3 Ir at 2.59 Å, 1 Se at 2.62 Å
Ir ×4; neighbours 3 Se at 2.54 Å, 3 Sb at 2.59 Å
Se ×4; neighbours 3 Ir at 2.54 Å, 1 Sb at 2.62 Å
Volume 58.7 Å³ per formula unit, formation energy -0.557 eV/atom
Same arrangement of atoms: PdAsS, NiSbSe, PdSbSe, RhAsSe

---

### TbIrSb
Space group Pnma (No. 62), 12 atoms in the conventional cell
Cell: a = 7.103 Å, b = 4.496 Å, c = 7.807 Å
Tb ×4; neighbours 6 Ir at 2.98–3.43 Å, 6 Sb at 3.12–3.30 Å, 6 Tb at 3.65–4.50 Å
Sb ×4; neighbours 4 Ir at 2.64–2.76 Å, 6 Tb at 3.12–3.30 Å
Ir ×4; neighbours 4 Sb at 2.64–2.76 Å, 6 Tb at 2.98–3.43 Å
Volume 62.3 Å³ per formula unit, formation energy -1.006 eV/atom

* * *

Crystal structure (±1.2 kcal/mol per atom)

### TmIrSb
Space group Pnma (No. 62), 12 atoms in the conventional cell
Cell: a = 6.996 Å, b = 4.459 Å, c = 7.780 Å
Tm ×4 at 0.0091 0.2500 0.8042
Sb ×4 at 0.1820 0.2500 0.4108
Ir ×4 at 0.2904 0.2500 0.0866
Volume 60.7 Å³ per formula unit, formation energy -68 kcal/mol